Crystal structure (computed, machine-learned potential, ±0.05 eV per atom)

### NaHSeO4
Space group P1 (No. 1), 14 atoms in the conventional cell
Cell: a = 5.074 Å, b = 5.626 Å, c = 6.484 Å, α = 88.37 °, β = 73.23 °, γ = 81.85 °
Na ×1 at 0.0353 0.7447 0.8447; neighbours 6 O at 2.30–2.47 Å
Na ×1 at 0.9807 0.2450 0.1513; neighbours 6 O at 2.30–2.43 Å
H ×1 at 0.4643 0.9590 0.4787; neighbours 1 O at 1.00 Å
H ×1 at 0.9494 0.5035 0.5277; neighbours 1 O at 1.01 Å
Se ×1 at 0.3778 0.6978 0.2487; neighbours 4 O at 1.61–1.72 Å
Se ×1 at 0.6368 0.2741 0.7268; neighbours 4 O at 1.61–1.72 Å
O ×1 at 0.7085 0.6218 0.1549; neighbours 1 Se at 1.61 Å, 2 Na at 2.36 Å
O ×1 at 0.3152 0.3734 0.8410; neighbours 1 Se at 1.61 Å, 2 Na at 2.35–2.40 Å
O ×1 at 0.2450 0.8716 0.0920; neighbours 1 Se at 1.61 Å, 2 Na at 2.30–2.34 Å
O ×1 at 0.7895 0.1248 0.8858; neighbours 1 Se at 1.61 Å, 2 Na at 2.30–2.36 Å
O ×1 at 0.2149 0.4693 0.3319; neighbours 1 Se at 1.62 Å, 1 Na at 2.39 Å
O ×1 at 0.7842 0.5331 0.6596; neighbours 1 H at 1.01 Å, 1 Se at 1.72 Å, 1 Na at 2.42 Å
O ×1 at 0.3174 0.8548 0.4859; neighbours 1 H at 1.00 Å, 1 Se at 1.72 Å, 1 Na at 2.47 Å
O ×1 at 0.6920 0.1332 0.4992; neighbours 1 Se at 1.63 Å, 1 Na at 2.43 Å
Volume 87.7 Å³ per formula unit, formation energy -8.76 eV per formula unit